Relaxed crystal structures (calculated, from a machine-learned potential, ±0.7 kcal/mol per atom)

LiVP3O9
Space group P-1 (No. 2), 28 atoms in the conventional cell
Cell: a = 6.519 Å, b = 6.773 Å, c = 7.186 Å, α = 102.36 °, β = 92.76 °, γ = 90.09 °
Li ×2 at 0.8528 0.4222 0.1684; neighbours 6 O at 1.90–2.45 Å
V ×2 at 0.8531 0.9125 0.1365; neighbours 6 O at 2.05–2.19 Å
P ×2 at 0.8604 0.7722 0.5474; neighbours 4 O at 1.49–1.59 Å
P ×2 at 0.6597 0.1107 0.7778; neighbours 4 O at 1.46–1.59 Å
P ×2 at 0.6484 0.5525 0.7930; neighbours 4 O at 1.46–1.61 Å
O ×2 at 0.9528 0.2012 0.3208; neighbours 1 P at 1.49 Å, 1 Li at 2.12 Å, 1 V at 2.19 Å
O ×2 at 0.8871 0.7161 0.3380; neighbours 1 P at 1.49 Å, 1 Li at 2.11 Å, 1 V at 2.17 Å
O ×2 at 0.8285 0.1048 0.9290; neighbours 1 P at 1.52 Å, 2 V at 2.15–2.18 Å, 1 Li at 2.45 Å
O ×2 at 0.8207 0.6221 0.9393; neighbours 1 P at 1.50 Å, 1 V at 2.17 Å, 2 Li at 2.30–2.35 Å
O ×2 at 0.7319 0.9744 0.5834; neighbours 2 P at 1.59 Å
O ×2 at 0.7067 0.6132 0.5978; neighbours 2 P at 1.58–1.61 Å
O ×2 at 0.6682 0.3168 0.7148; neighbours 2 P at 1.56–1.58 Å
O ×2 at 0.5629 0.3919 0.1619; neighbours 1 P at 1.46 Å, 1 Li at 1.90 Å
O ×2 at 0.5475 0.9491 0.1863; neighbours 1 P at 1.46 Å, 1 V at 2.05 Å
Volume 154.8 Å³ per formula unit, formation energy -804 kcal/mol

Li4V3P8O29
Space group P1 (No. 1), 88 atoms in the conventional cell
Cell: a = 9.578 Å, b = 9.586 Å, c = 13.845 Å, α = 89.94 °, β = 89.38 °, γ = 60.08 °
Li: neighbours 4 to 5 O at 1.82–2.26 Å
V: neighbours 6 O at 1.72–2.09 Å
P: neighbours 4 O at 1.44–1.67 Å
O: neighbours 1 to 2 P at 1.44–1.67 Å, 0 to 2 Li at 1.82–2.26 Å, 0 to 1 V at 1.72–2.09 Å
Volume 550.9 Å³ per formula unit, formation energy -2438 kcal/mol


Relaxed crystal structures (±0.03 eV/atom)

Li3V3P8O29
Space group P1 (No. 1), 86 atoms in the conventional cell
Cell: a = 9.448 Å, b = 9.489 Å, c = 14.057 Å, α = 85.69 °, β = 85.33 °, γ = 61.08 °
Li: neighbours 4 O at 1.85–2.33 Å
V: neighbours 6 O at 1.73–2.02 Å
P: neighbours 4 O at 1.45–1.61 Å
O: neighbours 1 to 2 P at 1.45–1.61 Å, 0 to 2 Li at 1.85–2.33 Å, 0 to 1 V at 1.73–2.02 Å
Volume 549.3 Å³ per formula unit, formation energy -2.353 eV/atom

LiVP2O7
Space group P2_1 (No. 4), 22 atoms in the conventional cell
Cell: a = 4.790 Å, b = 8.096 Å, c = 6.954 Å, β = 108.99 °
Li ×2 at 0.3240 0.6392 0.8285; neighbours 4 O at 1.95–2.03 Å
V ×2 at 0.2847 0.0003 0.7723; neighbours 6 O at 1.95–2.04 Å
P ×2 at 0.0972 0.3209 0.9763; neighbours 4 O at 1.51–1.59 Å
P ×2 at 0.2897 0.7152 0.4153; neighbours 4 O at 1.51–1.61 Å
O ×2 at 0.6883 0.9647 0.9800; neighbours 1 P at 1.52 Å, 1 Li at 1.96 Å, 1 V at 2.02 Å
O ×2 at 0.9048 0.3480 0.7443; neighbours 2 P at 1.59–1.61 Å
O ×2 at 0.8963 0.0626 0.5877; neighbours 1 P at 1.52 Å, 1 V at 1.95 Å
O ×2 at 0.8899 0.3225 0.1010; neighbours 1 P at 1.52 Å, 1 Li at 1.95 Å, 1 V at 2.01 Å
O ×2 at 0.5549 0.6770 0.3521; neighbours 1 P at 1.51 Å, 1 V at 1.95 Å
O ×2 at 0.3674 0.8014 0.6180; neighbours 1 P at 1.51 Å, 1 Li at 2.03 Å, 1 V at 2.04 Å
O ×2 at 0.7476 0.6563 0.0071; neighbours 1 P at 1.51 Å, 1 Li at 2.01 Å, 1 V at 2.03 Å
Volume 127.5 Å³ per formula unit, formation energy -2.621 eV/atom

LiV2P2O9
Space group Pnma (No. 62), 56 atoms in the conventional cell
Cell: a = 13.731 Å, b = 6.268 Å, c = 7.483 Å
Li ×4 at 0.7644 0.2500 0.9466; neighbours 5 O at 1.96–2.39 Å
V ×4 at 0.8795 0.2500 0.3495; neighbours 6 O at 1.75–2.07 Å
V ×4 at 0.0000 0.0000 0.0000; neighbours 6 O at 1.95–2.07 Å
P ×4 at 0.9342 0.7500 0.3538; neighbours 4 O at 1.50–1.56 Å
P ×4 at 0.6909 0.2500 0.3812; neighbours 4 O at 1.54 Å
O ×8 at 0.3708 0.5462 0.6003; neighbours 1 P at 1.54 Å, 1 V at 1.95 Å, 1 Li at 2.39 Å
O ×4 at 0.4805 0.7500 0.3368; neighbours 1 P at 1.56 Å, 2 V at 2.00 Å
O ×4 at 0.9454 0.2500 0.1494; neighbours 3 V at 1.75–2.07 Å
O ×4 at 0.7506 0.2500 0.2075; neighbours 1 P at 1.54 Å, 1 Li at 1.96 Å, 1 V at 2.07 Å
O ×8 at 0.3669 0.9414 0.1326; neighbours 1 P at 1.52 Å, 1 V at 1.95 Å, 1 Li at 2.25 Å
O ×4 at 0.9842 0.2500 0.5132; neighbours 1 P at 1.50 Å, 1 V at 1.89 Å
O ×4 at 0.7276 0.7500 0.0225; neighbours 1 P at 1.54 Å, 1 V at 1.96 Å
Volume 161.0 Å³ per formula unit, formation energy -2.565 eV/atom

Li6V3P8O29
Space group P1 (No. 1), 92 atoms in the conventional cell
Cell: a = 9.566 Å, b = 9.614 Å, c = 13.731 Å, α = 90.55 °, β = 90.15 °, γ = 119.80 °
Li: neighbours 4 O at 1.83–2.41 Å
V: neighbours 6 O at 1.78–2.00 Å
P: neighbours 4 O at 1.46–1.60 Å
O: neighbours 1 to 2 P at 1.46–1.60 Å, 0 to 2 Li at 1.83–2.41 Å, 0 to 1 V at 1.78–2.00 Å
Volume 547.9 Å³ per formula unit, formation energy -2.529 eV/atom